Crystal structures (calculated, ±0.05 eV/atom)

EuZnIn
Space group C2/m (No. 12), 12 atoms in the conventional cell
Cell: a = 11.096 Å, b = 4.762 Å, c = 7.758 Å, β = 132.69 °
Eu ×4 at 0.5470 0.0000 0.8006; neighbours 6 Zn at 3.24–3.60 Å, 6 In at 3.35–3.54 Å, 6 Eu at 3.88–4.76 Å
Zn ×4 at 0.6552 0.5000 0.2071; neighbours 1 Zn at 2.68 Å, 3 In at 2.77–3.01 Å, 6 Eu at 3.24–3.60 Å
In ×4 at 0.8294 0.0000 0.3906; neighbours 3 Zn at 2.77–3.01 Å, 1 In at 2.92 Å, 6 Eu at 3.35–3.54 Å
Volume 75.3 Å³ per formula unit, formation energy -0.455 eV/atom

Eu4Ir
Space group I4_1/amd (No. 141), 20 atoms in the conventional cell, origin choice 2
Cell: a = 9.261 Å, c = 8.507 Å
Eu ×16 at 0.0000 0.4450 0.6951; neighbours 2 Ir at 2.89–3.27 Å, 12 Eu at 3.47–4.72 Å
Ir ×4 at 0.0000 0.2500 0.3750; neighbours 8 Eu at 2.89–3.27 Å
Volume 182.4 Å³ per formula unit, formation energy -0.168 eV/atom
Same arrangement of atoms: Eu4Pt

LiEu2Ir
Space group Fm-3m (No. 225), 16 atoms in the conventional cell
Cell: a = 7.188 Å
Li ×4 at 0.5000 0.5000 0.0000; neighbours 8 Eu at 3.11 Å
Eu ×8 at 0.2500 0.7500 0.7500; neighbours 4 Ir at 3.11 Å, 4 Li at 3.11 Å, 6 Eu at 3.59 Å
Ir ×4 at 0.0000 0.5000 0.0000; neighbours 8 Eu at 3.11 Å
Volume 92.8 Å³ per formula unit, formation energy -0.109 eV/atom
Same arrangement of atoms: Nd2ZnGa, Ca2TlSn, LiYb2Al, Tm2HgTl